Crystal structures (computed, ±0.03 eV/atom)

### Li2Mg3Ti6O16
Space group P2_1 (No. 4), 54 atoms in the conventional cell
Cell: a = 8.348 Å, b = 8.365 Å, c = 8.359 Å, β = 90.38 °
Li ×2 at 0.9976 0.4942 0.2546; neighbours 4 O at 1.96–1.98 Å
Li ×2 at 0.3745 0.6244 0.3740; neighbours 6 O at 2.12–2.15 Å
Mg ×2 at 0.5045 0.5014 0.7525; neighbours 4 O at 1.95 Å
Mg ×2 at 0.2533 0.7555 0.9978; neighbours 4 O at 1.94–1.97 Å
Mg ×2 at 0.2462 0.2484 0.4942; neighbours 4 O at 1.95–1.98 Å
Ti ×2 at 0.3670 0.1336 0.8688; neighbours 6 O at 1.86–2.05 Å
Ti ×2 at 0.6401 0.8838 0.8762; neighbours 6 O at 1.80–2.11 Å
Ti ×2 at 0.8864 0.6254 0.8875; neighbours 6 O at 1.84–2.09 Å
Ti ×2 at 0.1183 0.8629 0.3662; neighbours 6 O at 1.84–2.08 Å
Ti ×2 at 0.8713 0.1191 0.3739; neighbours 6 O at 1.88–2.02 Å
Ti ×2 at 0.6235 0.3754 0.3803; neighbours 6 O at 1.88–2.01 Å
O ×2 at 0.8574 0.3938 0.8524; neighbours 2 Ti at 1.86–1.97 Å, 1 Mg at 1.94 Å
O ×2 at 0.3875 0.8899 0.8593; neighbours 1 Mg at 1.97 Å, 3 Ti at 2.01–2.11 Å
O ×2 at 0.1065 0.6390 0.8579; neighbours 2 Ti at 1.86–1.95 Å, 1 Mg at 1.95 Å
O ×2 at 0.8532 0.8557 0.8608; neighbours 2 Ti at 1.80–1.96 Å, 1 Li at 1.96 Å
O ×2 at 0.6110 0.1061 0.8795; neighbours 2 Ti at 1.88–2.05 Å, 1 Mg at 1.97 Å, 1 Li at 2.13 Å
O ×2 at 0.3896 0.3538 0.8912; neighbours 2 Ti at 1.86–1.98 Å, 1 Mg at 1.95 Å
O ×2 at 0.6365 0.6392 0.8891; neighbours 1 Mg at 1.96 Å, 3 Ti at 2.02–2.09 Å
O ×2 at 0.1426 0.1113 0.8952; neighbours 2 Ti at 1.84–1.90 Å, 1 Li at 1.97 Å
O ×2 at 0.6281 0.6122 0.3580; neighbours 2 Ti at 1.91–1.99 Å, 1 Mg at 1.98 Å, 1 Li at 2.12 Å
O ×2 at 0.1097 0.1109 0.3625; neighbours 1 Mg at 1.95 Å, 3 Ti at 1.99–2.09 Å
O ×2 at 0.3955 0.3709 0.3607; neighbours 2 Ti at 1.91–2.00 Å, 1 Mg at 1.97 Å, 1 Li at 2.13 Å
O ×2 at 0.6427 0.1386 0.3700; neighbours 2 Ti at 1.92–1.99 Å, 1 Mg at 1.96 Å, 1 Li at 2.15 Å
O ×2 at 0.8901 0.8958 0.3883; neighbours 2 Ti at 1.88–1.94 Å, 1 Mg at 1.95 Å
O ×2 at 0.1219 0.6448 0.3904; neighbours 2 Ti at 1.84–1.98 Å, 2 Li at 1.98–2.12 Å
O ×2 at 0.8583 0.3599 0.3903; neighbours 3 Ti at 1.97–2.04 Å, 1 Li at 1.98 Å
O ×2 at 0.3621 0.8789 0.3955; neighbours 2 Ti at 1.88–2.05 Å, 1 Mg at 1.96 Å, 1 Li at 2.14 Å
Volume 291.9 Å³ per formula unit, formation energy -3.166 eV/atom

---

### Li3MgTi8O16
Space group Cm (No. 8), 56 atoms in the conventional cell
Cell: a = 10.311 Å, b = 5.902 Å, c = 10.374 Å, β = 109.88 °
Li ×2 at 0.3110 0.5000 0.4344; neighbours 4 O at 2.00–2.06 Å
Li ×2 at 0.1910 0.5000 0.0749; neighbours 4 O at 1.95–2.15 Å
Li ×2 at 0.6874 0.5000 0.5597; neighbours 4 O at 1.95–2.00 Å
Mg ×2 at 0.5004 0.5000 0.0029; neighbours 6 O at 2.05–2.08 Å
Ti ×4 at 0.5007 0.7437 0.2508; neighbours 6 O at 1.96–2.08 Å, 2 Ti at 2.88–2.90 Å
Ti ×2 at 0.5005 0.0000 0.4979; neighbours 6 O at 1.97–2.01 Å
Ti ×2 at 0.2454 0.0000 0.2528; neighbours 6 O at 1.96–2.08 Å, 2 Ti at 2.90 Å
Ti ×2 at 0.8120 0.5000 0.9360; neighbours 4 O at 1.92–1.96 Å
Ti ×4 at 0.5007 0.2456 0.7454; neighbours 6 O at 1.97–2.07 Å, 1 Ti at 2.90 Å
Ti ×2 at 0.7465 0.0000 0.7424; neighbours 6 O at 1.97–2.08 Å
O ×4 at 0.3816 0.7755 0.3669; neighbours 3 Ti at 1.99 Å, 1 Li at 2.00 Å
O ×2 at 0.6040 0.0000 0.3696; neighbours 3 Ti at 1.97–2.01 Å, 1 Li at 2.01 Å
O ×2 at 0.3747 0.0000 0.1363; neighbours 4 Ti at 1.96–2.08 Å
O ×2 at 0.6209 0.5000 0.3600; neighbours 1 Li at 1.95 Å, 3 Ti at 1.96–1.98 Å
O ×4 at 0.1207 0.7704 0.1396; neighbours 2 Ti at 1.96 Å, 1 Li at 1.96 Å, 1 Mg at 2.05 Å
O ×2 at 0.3921 0.5000 0.1356; neighbours 1 Li at 1.95 Å, 2 Ti at 1.96 Å, 1 Mg at 2.05 Å
O ×4 at 0.8798 0.7614 0.8664; neighbours 3 Ti at 1.93–2.08 Å, 1 Mg at 2.08 Å
O ×2 at 0.6136 0.5000 0.8709; neighbours 3 Ti at 1.92–2.07 Å, 1 Mg at 2.08 Å
O ×2 at 0.3809 0.5000 0.6455; neighbours 3 Ti at 1.97–2.00 Å, 1 Li at 2.06 Å
O ×2 at 0.6228 0.0000 0.8549; neighbours 3 Ti at 2.00 Å, 1 Li at 2.15 Å
O ×4 at 0.6175 0.7703 0.6301; neighbours 3 Ti at 1.97–2.01 Å, 1 Li at 1.99 Å
O ×2 at 0.3932 0.0000 0.6271; neighbours 3 Ti at 1.98–2.01 Å, 1 Li at 2.00 Å
Volume 296.9 Å³ per formula unit, formation energy -3.050 eV/atom

---

Crystal structure (±0.7 kcal/mol per atom)

### Li2MgTi9O20
Space group Pm (No. 6), 32 atoms in the conventional cell
Cell: a = 5.159 Å, b = 9.898 Å, c = 7.387 Å, β = 109.57 °
Li ×1 at 0.2198 0.0000 0.5971; neighbours 6 O at 1.96–2.32 Å
Li ×1 at 0.2830 0.5000 0.9076; neighbours 6 O at 1.92–2.23 Å
Mg ×1 at 0.7004 0.0000 0.0965; neighbours 6 O at 1.98–2.17 Å
Ti ×2 at 0.8027 0.6843 0.0618; neighbours 6 O at 1.75–2.17 Å, 1 Ti at 2.87 Å
Ti ×2 at 0.3027 0.6888 0.5745; neighbours 6 O at 1.86–2.06 Å
Ti ×2 at 0.2010 0.8181 0.9312; neighbours 6 O at 1.81–2.20 Å, 1 Ti at 2.87 Å
Ti ×2 at 0.7061 0.8207 0.4318; neighbours 6 O at 1.79–2.16 Å
Ti ×1 at 0.7963 0.5000 0.4003; neighbours 6 O at 1.89–2.10 Å
O ×1 at 0.3189 0.0000 0.8923; neighbours 2 Ti at 1.95 Å, 1 Mg at 2.04 Å, 1 Li at 2.07 Å
O ×1 at 0.8227 0.0000 0.3925; neighbours 2 Ti at 1.93 Å, 1 Mg at 2.06 Å, 1 Li at 2.10 Å
O ×1 at 0.6773 0.5000 0.1290; neighbours 3 Ti at 1.89–2.05 Å, 1 Li at 2.14 Å
O ×1 at 0.1482 0.5000 0.5945; neighbours 3 Ti at 1.90–2.06 Å, 1 Li at 2.18 Å
O ×2 at 0.5298 0.8110 0.1561; neighbours 3 Ti at 1.93–2.17 Å, 1 Mg at 2.17 Å
O ×2 at 0.0271 0.8004 0.6574; neighbours 3 Ti at 1.93–2.05 Å, 1 Li at 2.32 Å
O ×2 at 0.4771 0.6857 0.8395; neighbours 3 Ti at 1.86–2.20 Å, 1 Li at 2.23 Å
O ×2 at 0.9657 0.6824 0.3451; neighbours 4 Ti at 1.98–2.16 Å
O ×2 at 0.9306 0.8643 0.0236; neighbours 2 Ti at 1.81–1.95 Å, 1 Mg at 1.98 Å
O ×2 at 0.4307 0.8592 0.5205; neighbours 2 Ti at 1.79–1.90 Å, 1 Li at 1.96 Å
O ×2 at 0.0706 0.6358 0.9805; neighbours 2 Ti at 1.75–2.00 Å, 1 Li at 1.92 Å
O ×2 at 0.5728 0.6286 0.4731; neighbours 3 Ti at 1.89–2.08 Å
Volume 355.4 Å³ per formula unit, formation energy -2361 kcal/mol